Crystal structures (calculated, from a machine-learned potential, ±3 kJ/mol per atom)

### Li4VTe3O12
Space group P1 (No. 1), 20 atoms in the conventional cell
Cell: a = 5.120 Å, b = 5.577 Å, c = 7.540 Å, α = 96.11 °, β = 90.06 °, γ = 90.19 °
Li ×1 at 0.5032 0.9220 0.2868
Li ×1 at 0.4948 0.9239 0.7884
Li ×1 at 0.0070 0.3943 0.8005
Li ×1 at 1.0000 0.4184 0.2761
V ×1 at 0.0043 0.9814 0.0103
Te ×1 at 0.0011 0.9970 0.4994
Te ×1 at 0.4932 0.4600 0.0050
Te ×1 at 0.5017 0.4878 0.5053
O ×1 at 0.2963 0.8876 0.0661
O ×1 at 0.6839 0.8365 0.5543
O ×1 at 0.1859 0.7089 0.4140
O ×1 at 0.8619 0.7309 0.9163
O ×1 at 0.6278 0.5002 0.2597
O ×1 at 0.3721 0.5282 0.7471
O ×1 at 0.1579 0.3348 0.0453
O ×1 at 0.8276 0.3164 0.5618
O ×1 at 0.2962 0.1900 0.4182
O ×1 at 0.6828 0.1818 0.9281
O ×1 at 0.8666 0.0209 0.2539
O ×1 at 0.1359 0.0368 0.7346
Volume 214.1 Å³ per formula unit, formation energy −3228 kJ/mol

### Tl2MgGd2W4O16
Space group P1 (No. 1), 25 atoms in the conventional cell
Cell: a = 7.341 Å, b = 7.566 Å, c = 7.572 Å, α = 92.56 °, β = 116.02 °, γ = 116.13 °
Gd ×1 at 0.7547 0.7678 0.2252
Gd ×1 at 0.2569 0.2488 0.7574
Mg ×1 at 0.1800 0.9379 0.0043
Tl ×1 at 0.7594 0.2309 0.7855
Tl ×1 at 0.2584 0.7302 0.2752
W ×1 at 0.7064 0.7173 0.6819
W ×1 at 0.2907 0.2915 0.3097
W ×1 at 0.7843 0.3071 0.2841
W ×1 at 0.2091 0.6900 0.7123
O ×1 at 0.9591 0.6461 0.7687
O ×1 at 0.0543 0.3732 0.2363
O ×1 at 0.5419 0.2351 0.3491
O ×1 at 0.4489 0.7668 0.6334
O ×1 at 0.6437 0.3958 0.0686
O ×1 at 0.3665 0.6078 0.9211
O ×1 at 0.8662 0.9322 0.6070
O ×1 at 0.1398 0.0777 0.3900
O ×1 at 0.5195 0.5813 0.3581
O ×1 at 0.4826 0.4296 0.6270
O ×1 at 0.9837 0.6398 0.4243
O ×1 at 0.0178 0.3708 0.5727
O ×1 at 0.8396 0.8108 0.9644
O ×1 at 0.1839 0.2023 0.0279
O ×1 at 0.6884 0.0411 0.2017
O ×1 at 0.3141 0.9682 0.8142
Volume 324.2 Å³ per formula unit, formation energy −5832 kJ/mol